# Relaxed crystal structure (computed, ±0.05 eV/atom)

### MoRuP
Space group Pnma (No. 62), 12 atoms in the conventional cell
Cell: a = 6.026 Å, b = 3.842 Å, c = 6.923 Å
Mo ×4 at 0.4739 0.7500 0.8306; neighbours 5 P at 2.43–2.75 Å, 6 Ru at 2.83–2.86 Å, 6 Mo at 3.05–3.84 Å
P ×4 at 0.7573 0.2500 0.8824; neighbours 4 Ru at 2.29–2.39 Å, 5 Mo at 2.43–2.75 Å
Ru ×4 at 0.1417 0.2500 0.9327; neighbours 4 P at 2.29–2.39 Å, 2 Ru at 2.73 Å, 6 Mo at 2.83–2.86 Å
Volume 40.1 Å³ per formula unit, formation energy -0.554 eV/atom